Relaxed crystal structure (calculated, from a machine-learned potential, ±3 kJ/mol per atom)

SrCaTbBiO6
Space group P-1 (No. 2), 20 atoms in the conventional cell
Cell: a = 5.778 Å, b = 5.959 Å, c = 8.283 Å, α = 90.00 °, β = 89.82 °, γ = 89.82 °
Sr ×2 at 0.5106 0.5510 0.2490; neighbours 8 O at 2.49–2.94 Å
Ca ×2 at 0.9854 0.0494 0.2501; neighbours 8 O at 2.35–3.01 Å
Tb ×1 at 0.5000 0.0000 0.0000; neighbours 6 O at 2.23–2.27 Å
Tb ×1 at 0.0000 0.5000 0.5000; neighbours 6 O at 2.25 Å
Bi ×1 at 0.0000 0.5000 0.0000; neighbours 6 O at 2.08–2.10 Å
Bi ×1 at 0.5000 0.0000 0.5000; neighbours 6 O at 2.08–2.10 Å
O ×2 at 0.1825 0.2068 0.9366; neighbours 1 Bi at 2.10 Å, 1 Tb at 2.27 Å, 2 Ca at 2.38–2.98 Å, 1 Sr at 2.75 Å
O ×2 at 0.3113 0.7125 0.5543; neighbours 1 Bi at 2.08 Å, 1 Tb at 2.25 Å, 2 Sr at 2.49–2.94 Å, 1 Ca at 2.75 Å
O ×2 at 0.2932 0.6911 0.9548; neighbours 1 Bi at 2.08 Å, 1 Tb at 2.23 Å, 2 Sr at 2.49–2.87 Å, 1 Ca at 2.80 Å
O ×2 at 0.2080 0.1897 0.5616; neighbours 1 Bi at 2.09 Å, 1 Tb at 2.26 Å, 2 Ca at 2.39–3.01 Å, 1 Sr at 2.74 Å
O ×2 at 0.3830 0.9688 0.2613; neighbours 1 Bi at 2.10 Å, 1 Tb at 2.27 Å, 1 Ca at 2.35 Å, 1 Sr at 2.60 Å
O ×2 at 0.0953 0.4415 0.2393; neighbours 1 Bi at 2.09 Å, 1 Tb at 2.25 Å, 1 Ca at 2.42 Å, 1 Sr at 2.49 Å
Volume 142.6 Å³ per formula unit, formation energy -2594 kJ/mol